Crystal structures of NaOsO3 (computed, ±7 meV/atom)

a) Pnma, 53.4 Å³ per formula unit, relative energy 0 meV/atom; a = 5.349 Å, b = 7.539 Å, c = 5.298 Å
   Na (0.037, 0.250, 0.992): 10 O at 2.28–3.04 Å
   Os (0.000, 0.000, 0.500): 6 O at 1.93 Å
   O (0.487, 0.250, 0.080): 2 Os at 1.93 Å, 4 Na at 2.28–3.04 Å
   O (0.293, 0.041, 0.706): 2 Os at 1.93 Å, 3 Na at 2.30–2.63 Å
b) Pm-3m, 55.9 Å³ per formula unit, relative energy 38 meV/atom; a = 3.825 Å
   Na (0.000, 0.000, 0.000): 12 O at 2.70 Å
   Os (0.500, 0.500, 0.500): 6 O at 1.91 Å
   O (0.000, 0.500, 0.500): 2 Os at 1.91 Å, 4 Na at 2.70 Å
c) R-3c, 53.9 Å³ per formula unit, relative energy 6 meV/atom; a = 5.357 Å, c = 13.026 Å
   Na (0.667, 0.333, 0.083): 9 O at 2.28–2.69 Å
   Os (0.333, 0.667, 0.667): 6 O at 1.93 Å
   O (0.000, 0.426, 0.750): 2 Os at 1.93 Å, 3 Na at 2.28–2.69 Å